## Relaxed crystal structures (computed, ±0.05 eV per atom)

### GaTe
Space group C2/m (No. 12), 24 atoms in the conventional cell
Cell: a = 17.397 Å, b = 4.060 Å, c = 10.435 Å, β = 104.42 °
Ga ×4 at 0.1375 0.0000 0.9186; neighbours 1 Ga at 2.42 Å, 3 Te at 2.64–2.67 Å
Ga ×4 at 0.2411 0.0000 0.8005; neighbours 1 Ga at 2.42 Å, 3 Te at 2.65 Å
Ga ×4 at 0.0632 0.5000 0.5826; neighbours 1 Ga at 2.43 Å, 3 Te at 2.67 Å
Te ×4 at 0.1567 0.0000 0.5507; neighbours 3 Ga at 2.65–2.67 Å
Te ×4 at 0.1580 0.0000 0.1779; neighbours 3 Ga at 2.64–2.66 Å
Te ×4 at 0.0399 0.5000 0.8274; neighbours 3 Ga at 2.67–2.68 Å
Volume 59.5 Å³ per formula unit

### MgTm2Se4
Space group Fd-3m (No. 227), 56 atoms in the conventional cell, origin choice 2
Cell: a = 11.482 Å
Tm ×16 at 0.5000 0.0000 0.0000; neighbours 6 Se at 2.81 Å
Mg ×8 at 0.8750 0.3750 0.3750; neighbours 4 Se at 2.59 Å
Se ×32 at 0.7550 0.4950 0.9950; neighbours 1 Mg at 2.59 Å, 3 Tm at 2.81 Å
Volume 189.2 Å³ per formula unit, formation energy -13.78 eV per formula unit

### Mo2CoTl
Space group F-43m (No. 216), 16 atoms in the conventional cell
Cell: a = 6.316 Å
Tl ×4 at 0.2500 0.2500 0.2500; neighbours 10 Mo at 2.74–3.16 Å, 4 Co at 2.74 Å
Co ×4 at 0.5000 0.5000 0.0000; neighbours 10 Mo at 2.74–3.16 Å, 4 Tl at 2.74 Å
Mo ×4 at 0.5000 0.0000 0.0000; neighbours 4 Mo at 2.74 Å, 4 Tl at 2.74 Å, 6 Co at 3.16 Å
Mo ×4 at 0.7500 0.2500 0.2500; neighbours 4 Mo at 2.74 Å, 4 Co at 2.74 Å, 6 Tl at 3.16 Å
Volume 63.0 Å³ per formula unit, formation energy 1.97 eV per formula unit

### LiCu2C2O7
Space group P2_1/c (No. 14), 48 atoms in the conventional cell
Cell: a = 9.731 Å, b = 5.607 Å, c = 10.336 Å, β = 116.77 °
Li ×4 at 0.4856 0.6652 0.6837; neighbours 4 O at 1.88–2.10 Å
Cu ×4 at 0.0577 0.6435 0.8078; neighbours 5 O at 1.86–2.15 Å
Cu ×4 at 0.0987 0.3133 0.5288; neighbours 5 O at 1.81–2.30 Å
C ×4 at 0.2378 0.9053 0.7097; neighbours 3 O at 1.23–1.36 Å
C ×4 at 0.3227 0.2261 0.9743; neighbours 3 O at 1.22–1.39 Å
O ×4 at 0.0117 0.9515 0.8866; neighbours 4 Cu at 1.84–2.10 Å
O ×4 at 0.1767 0.3257 0.9181; neighbours 1 C at 1.39 Å, 2 Cu at 1.81–2.15 Å
O ×4 at 0.1126 0.0490 0.6460; neighbours 1 C at 1.36 Å, 2 Cu at 1.88–1.99 Å
O ×4 at 0.2328 0.7518 0.7973; neighbours 1 C at 1.27 Å, 1 Cu at 1.86 Å
O ×4 at 0.3454 0.9265 0.6785; neighbours 1 C at 1.23 Å, 2 Li at 1.99–2.10 Å
O ×4 at 0.3989 0.2714 0.9106; neighbours 1 C at 1.22 Å, 1 Li at 1.88 Å
O ×4 at 0.6503 0.9032 0.9171; neighbours 1 C at 1.26 Å, 1 Li at 1.94 Å, 1 Cu at 2.30 Å
Volume 125.9 Å³ per formula unit, formation energy -15.09 eV per formula unit